Mixtures of solids and their lowest-energy products at 0 K (computed, machine-learned potential)

TiBr4 + HgBr2: no products of lower energy found
DyI3 + Cd: no products of lower energy found

2 TiBr4 + W = 2 TiBr3 + WBr2   -5 ± 5 kcal/mol
AsCl3 + 3 Cu = As + 3 CuCl   -20 ± 3 kcal/mol

TiBr4 + NbBr5: no products of lower energy found
DyCl3 + GeCl4: no products of lower energy found
ZnBr2 + WBr4: no products of lower energy found
IrO2 + GeO2: no products of lower energy found
4 GaCl3 + 3 Th -> 4 Ga + 3 ThCl4   −1516 ± 40 kJ/mol
2 DyBr3 + Mg -> 2 DyBr2 + MgBr2   −68 ± 17 kJ/mol
CaSe + Sn: no products of lower energy found
US3 + Rh2S3: no products of lower energy found